Crystal structure (calculated, ±0.03 eV per atom)

### NiF3
Space group P-1 (No. 2), 8 atoms in the conventional cell
Cell: a = 3.067 Å, b = 5.301 Å, c = 7.051 Å, α = 103.02 °, β = 90.62 °, γ = 90.03 °
Ni ×1 at 0.0000 0.0000 0.0000; neighbours 6 F at 2.00 Å
Ni ×1 at 0.5000 0.5000 0.0000; neighbours 6 F at 2.01 Å
F ×2 at 0.9969 0.6260 0.8625; neighbours 3 Ni at 2.00 Å
F ×2 at 0.5018 0.6306 0.4937
F ×2 at 0.5035 0.8755 0.1397; neighbours 3 Ni at 2.01 Å
Volume 55.8 Å³ per formula unit, formation energy -6.54 eV per formula unit

Crystal structures (±1.2 kcal/mol per atom)

CeS3
Space group Cm (No. 8), 8 atoms in the conventional cell
Cell: a = 13.316 Å, b = 3.713 Å, c = 3.712 Å, β = 105.59 °
Ce ×2 at 0.5568 0.5000 0.0586; neighbours 8 S at 2.80–2.92 Å
S ×2 at 0.7322 0.0000 0.2281; neighbours 2 Ce at 2.92 Å
S ×2 at 0.7323 0.5000 0.7281; neighbours 2 Ce at 2.92 Å
S ×2 at 0.9811 0.5000 0.4853; neighbours 4 Ce at 2.80 Å
Volume 88.4 Å³ per formula unit, formation energy −116 kcal/mol

Pr2Co2Al
Space group Immm (No. 71), 10 atoms in the conventional cell
Cell: a = 4.097 Å, b = 5.616 Å, c = 8.638 Å
Pr ×4 at 0.0000 0.0000 0.2001; neighbours 6 Co at 2.98–3.00 Å, 4 Al at 3.30 Å, 7 Pr at 3.46–4.10 Å
Al ×2 at 0.5000 0.0000 0.5000; neighbours 4 Co at 2.52 Å, 8 Pr at 3.30 Å
Co ×4 at 0.5000 0.7621 0.0000; neighbours 2 Al at 2.52 Å, 2 Co at 2.67–2.94 Å, 6 Pr at 2.98–3.00 Å
Volume 99.4 Å³ per formula unit, formation energy −33 kcal/mol

Pr4Co25Al
Space group Cmmm (No. 65), 60 atoms in the conventional cell
Cell: a = 4.859 Å, b = 42.931 Å, c = 4.006 Å
Pr ×4 at 0.0000 0.0963 0.0000; neighbours 18 Co at 2.89–3.22 Å, 6 Pr at 4.01–5.04 Å
Pr ×4 at 0.5000 0.1991 0.0000; neighbours 18 Co at 2.82–3.22 Å, 8 Pr at 4.01–5.04 Å
Al ×2 at 0.0000 0.5000 0.0000; neighbours 18 Co at 2.45–3.15 Å
Co ×4 at 0.5000 0.0570 0.0000; neighbours 9 Co at 2.37–3.28 Å, 1 Al at 2.45 Å, 2 Pr at 2.96 Å
Co ×4 at 0.0000 0.1637 0.0000; neighbours 9 Co at 2.44–3.02 Å, 3 Pr at 2.87–2.89 Å
Co ×4 at 0.5000 0.2660 0.0000; neighbours 9 Co at 2.44–3.02 Å, 3 Pr at 2.85–2.87 Å
Co ×4 at 0.0000 0.3666 0.0000; neighbours 9 Co at 2.42–3.28 Å, 3 Pr at 2.82–2.90 Å
Co ×4 at 0.5000 0.4709 0.0000; neighbours 9 Co at 2.36–2.71 Å, 2 Al at 2.73 Å, 1 Pr at 2.89 Å
Co ×4 at 0.5000 0.0972 0.5000; neighbours 8 Co at 2.47–2.65 Å, 4 Pr at 3.15 Å
Co ×4 at 0.0000 0.1989 0.5000; neighbours 8 Co at 2.51 Å, 4 Pr at 3.15 Å
Co ×2 at 0.5000 0.5000 0.5000; neighbours 8 Co at 2.36 Å, 4 Al at 3.15 Å
Co ×8 at 0.2550 0.0468 0.5000; neighbours 8 Co at 2.36–2.48 Å, 2 Al at 3.08 Å, 2 Pr at 3.17 Å
Co ×8 at 0.7508 0.1478 0.5000; neighbours 8 Co at 2.42–2.51 Å, 4 Pr at 3.22 Å
Co ×4 at 0.2500 0.2500 0.5000; neighbours 8 Co at 2.43–2.51 Å, 4 Pr at 3.20 Å
Volume 417.7 Å³ per formula unit, formation energy −12 kcal/mol

SrGd3
Space group I4/mmm (No. 139), 8 atoms in the conventional cell
Cell: a = 5.263 Å, c = 10.454 Å
Sr ×2 at 0.5000 0.5000 0.5000; neighbours 12 Gd at 3.71 Å
Gd ×4 at 0.5000 0.0000 0.7500; neighbours 4 Sr at 3.71 Å, 8 Gd at 3.71 Å
Gd ×2 at 0.5000 0.5000 0.0000; neighbours 8 Gd at 3.71 Å, 4 Sr at 3.72 Å
Volume 144.8 Å³ per formula unit, formation energy 19 kcal/mol

Ir2AlGa
Space group Fm-3m (No. 225), 16 atoms in the conventional cell
Cell: a = 5.998 Å
Al ×4 at 0.0000 0.0000 0.5000; neighbours 8 Ir at 2.60 Å, 6 Ga at 3.00 Å
Ga ×4 at 0.0000 0.0000 0.0000; neighbours 8 Ir at 2.60 Å, 6 Al at 3.00 Å
Ir ×8 at 0.2500 0.7500 0.7500; neighbours 4 Ga at 2.60 Å, 4 Al at 2.60 Å, 6 Ir at 3.00 Å
Volume 54.0 Å³ per formula unit, formation energy −64 kcal/mol

GaN
Space group P1 (No. 1), 100 atoms in the conventional cell
Cell: a = 10.735 Å, b = 11.084 Å, c = 11.729 Å, α = 89.43 °, β = 86.44 °, γ = 89.87 °
Ga: neighbours 1 to 4 N at 1.80–2.41 Å, 0 to 1 Ga at 2.36–2.46 Å
N: neighbours 0 to 1 N at 1.10–1.51 Å, 0 to 5 Ga at 1.80–2.41 Å
Volume 27.9 Å³ per formula unit, formation energy 7 kcal/mol